Crystal structures (calculated, ±1.2 kcal/mol per atom)

K5LuHfMo6O24
Space group R-3c (No. 167), 222 atoms in the conventional cell
Cell: a = 10.590 Å, c = 37.642 Å
K ×18; neighbours 12 O at 2.76–3.51 Å
K ×12; neighbours 9 O at 2.77–3.14 Å
Lu ×6; neighbours 6 O at 2.18 Å
Hf ×6; neighbours 6 O at 2.06 Å
Mo ×36; neighbours 4 O at 1.72–1.81 Å
O ×36; neighbours 1 Mo at 1.72 Å, 2 K at 2.76–2.97 Å
O ×36; neighbours 1 Mo at 1.81 Å, 1 Hf at 2.06 Å, 2 K at 3.33–3.51 Å
O ×36; neighbours 1 Mo at 1.74 Å, 3 K at 2.77–3.30 Å
O ×36; neighbours 1 Mo at 1.80 Å, 1 Lu at 2.18 Å, 2 K at 3.07–3.14 Å
Volume 609.4 Å³ per formula unit, formation energy -2059 kcal/mol
Same arrangement of atoms: K5InHfMo6O24

Cr3Fe3Te2O16
Space group P1 (No. 1), 24 atoms in the conventional cell
Cell: a = 5.865 Å, b = 5.891 Å, c = 9.054 Å, α = 90.17 °, β = 90.17 °, γ = 119.80 °
Cr ×1; neighbours 6 O at 1.81–2.11 Å
Cr ×1; neighbours 6 O at 1.94–2.02 Å
Cr ×1; neighbours 6 O at 1.81–2.11 Å
Fe ×1; neighbours 6 O at 1.96–2.14 Å
Fe ×1; neighbours 6 O at 1.96–2.10 Å
Fe ×1; neighbours 6 O at 1.95–2.15 Å
Te ×1; neighbours 6 O at 1.89–1.98 Å
Te ×1; neighbours 6 O at 1.89–1.98 Å
O ×1; neighbours 1 Te at 1.90 Å, 1 Fe at 2.01 Å, 1 Cr at 2.05 Å
O ×1; neighbours 1 Te at 1.96 Å, 2 Cr at 1.97–2.01 Å
O ×1; neighbours 2 Cr at 1.85–1.94 Å, 1 Fe at 1.96 Å
O ×1; neighbours 2 Cr at 1.81–1.95 Å, 1 Fe at 1.96 Å
O ×1; neighbours 1 Cr at 1.81 Å, 2 Fe at 1.95 Å
O ×1; neighbours 1 Te at 1.89 Å, 1 Fe at 1.99 Å, 1 Cr at 2.11 Å
O ×1; neighbours 1 Cr at 1.86 Å, 1 Te at 1.98 Å, 1 Fe at 2.14 Å
O ×1; neighbours 1 Te at 1.94 Å, 1 Cr at 1.98 Å, 1 Fe at 2.04 Å
O ×1; neighbours 1 Te at 1.91 Å, 2 Cr at 2.02 Å
O ×1; neighbours 1 Te at 1.89 Å, 2 Fe at 2.00 Å
O ×1; neighbours 1 Cr at 1.93 Å, 1 Te at 1.95 Å, 1 Fe at 2.10 Å
O ×1; neighbours 1 Cr at 1.86 Å, 1 Te at 1.98 Å, 1 Fe at 2.15 Å
O ×1; neighbours 1 Cr at 1.85 Å, 2 Fe at 1.96 Å
O ×1; neighbours 1 Te at 1.89 Å, 1 Fe at 1.97 Å, 1 Cr at 2.11 Å
O ×1; neighbours 1 Te at 1.93 Å, 2 Fe at 2.02 Å
O ×1; neighbours 1 Te at 1.89 Å, 1 Fe at 2.00 Å, 1 Cr at 2.01 Å
Volume 271.4 Å³ per formula unit, formation energy -866 kcal/mol

Dy2Ni15B9
Space group Cmce (No. 64), 208 atoms in the conventional cell
Cell: a = 15.793 Å, b = 11.593 Å, c = 11.222 Å
Dy ×8; neighbours 14 Ni at 2.71–3.07 Å, 5 B at 3.15–3.42 Å
Dy ×8; neighbours 8 B at 2.77–3.40 Å, 16 Ni at 2.77–3.23 Å
Ni ×4; neighbours 6 B at 2.35–2.47 Å, 8 Ni at 2.61–2.72 Å, 2 Dy at 2.80 Å
Ni ×4; neighbours 4 B at 2.00–2.15 Å, 8 Ni at 2.54–2.57 Å, 2 Dy at 3.07 Å
Ni ×8; neighbours 4 B at 2.06–2.59 Å, 8 Ni at 2.56–2.71 Å, 2 Dy at 2.80–2.83 Å
Ni ×8; neighbours 4 B at 2.02–2.07 Å, 8 Ni at 2.51–2.83 Å, 2 Dy at 2.77–3.03 Å
Ni ×16; neighbours 4 B at 2.15–2.24 Å, 10 Ni at 2.51–3.06 Å, 2 Dy at 2.86–3.13 Å
Ni ×16; neighbours 4 B at 1.96–2.16 Å, 8 Ni at 2.44–2.97 Å, 2 Dy at 2.71–2.98 Å
Ni ×16; neighbours 5 B at 2.07–2.15 Å, 8 Ni at 2.51–2.97 Å, 2 Dy at 2.97–3.23 Å
Ni ×16; neighbours 4 B at 2.03–2.16 Å, 7 Ni at 2.38–2.79 Å, 2 Dy at 2.73–2.95 Å
Ni ×16; neighbours 4 B at 1.98–2.13 Å, 7 Ni at 2.44–2.72 Å, 2 Dy at 2.74–2.80 Å
Ni ×16; neighbours 5 B at 2.01–2.58 Å, 7 Ni at 2.38–2.66 Å, 2 Dy at 3.09–3.19 Å
B ×8; neighbours 7 Ni at 1.96–2.15 Å, 2 Dy at 3.40 Å
B ×8; neighbours 1 B at 1.86 Å, 8 Ni at 2.00–2.59 Å
B ×8; neighbours 1 B at 1.86 Å, 8 Ni at 2.06–2.35 Å, 1 Dy at 3.42 Å
B ×16; neighbours 1 B at 1.94 Å, 7 Ni at 2.05–2.24 Å, 2 Dy at 2.91–3.19 Å
B ×16; neighbours 1 B at 1.70 Å, 7 Ni at 1.98–2.58 Å, 2 Dy at 2.77–3.15 Å
B ×16; neighbours 1 B at 1.94 Å, 7 Ni at 1.99–2.35 Å, 1 Dy at 2.89 Å
Volume 256.8 Å³ per formula unit, formation energy -236 kcal/mol

CaInI3
Space group Cmcm (No. 63), 20 atoms in the conventional cell
Cell: a = 4.504 Å, b = 14.853 Å, c = 11.506 Å
Ca ×4; neighbours 6 I at 3.08–3.12 Å
In ×4; neighbours 8 I at 3.38–3.82 Å
I ×8; neighbours 2 Ca at 3.12 Å, 3 In at 3.63–3.82 Å
I ×4; neighbours 2 Ca at 3.08 Å, 2 In at 3.38 Å
Volume 192.4 Å³ per formula unit, formation energy -151 kcal/mol